# Relaxed crystal structures (computed, ±5 kJ/mol per atom)

KMgPrWO6
Space group F-43m (No. 216), 40 atoms in the conventional cell
Cell: a = 7.821 Å
K ×4 at 0.2500 0.2500 0.2500
Pr ×4 at 0.7500 0.7500 0.7500
Mg ×4 at 0.0000 0.0000 0.5000
W ×4 at 0.0000 0.5000 0.5000
O ×24 at 0.0000 0.5000 0.2569
Volume 119.6 Å³ per formula unit, formation energy -2717 kJ/mol
Same arrangement of atoms: KTbSnWO6, SrInZrNbO6, NaPrYFeO6, SrCaSmFeO6

LiB3H8
Space group P2_1/m (No. 11), 24 atoms in the conventional cell
Cell: a = 5.784 Å, b = 5.570 Å, c = 6.002 Å, β = 96.47 °
Li ×2 at 0.0603 0.2500 0.1425
B ×2 at 0.3771 0.2500 0.6336
B ×4 at 0.1785 0.0904 0.7863
H ×2 at 0.3338 0.2500 0.4328
H ×2 at 0.4217 0.7500 0.2985
H ×4 at 0.2358 0.0058 0.9701
H ×4 at 0.0040 0.9779 0.3104
H ×4 at 0.3284 0.0007 0.6759
Volume 96.1 Å³ per formula unit, formation energy -216 kJ/mol

Mg14NbCd
Space group Amm2 (No. 38), 32 atoms in the conventional cell
Cell: a = 10.066 Å, b = 6.307 Å, c = 10.921 Å
Mg ×2 at 0.0000 0.5000 0.6661
Mg ×2 at 0.0000 0.0000 0.6659
Mg ×4 at 0.5000 0.2533 0.9168
Mg ×4 at 0.0000 0.2507 0.9171
Mg ×8 at 0.2590 0.2442 0.0860
Mg ×4 at 0.2550 0.5000 0.8286
Mg ×4 at 0.2533 0.0000 0.8326
Nb ×2 at 0.5000 0.5000 0.6681
Cd ×2 at 0.5000 0.0000 0.6663
Volume 346.7 Å³ per formula unit, formation energy 90 kJ/mol

GaH18N7I3
Space group Pnma (No. 62), 116 atoms in the conventional cell
Cell: a = 13.138 Å, b = 7.393 Å, c = 15.028 Å
Ga ×4 at 0.2290 0.2500 0.3978
H ×4 at 0.3853 0.2500 0.2912
H ×8 at 0.2950 0.1397 0.2403
H ×8 at 0.3297 0.9447 0.3982
H ×8 at 0.4015 0.0934 0.4465
H ×8 at 0.3117 0.9909 0.5031
H ×8 at 0.0812 0.0941 0.3035
H ×8 at 0.1736 0.9501 0.3172
H ×8 at 0.0935 0.9846 0.3986
H ×4 at 0.0730 0.2500 0.5026
H ×8 at 0.1622 0.1398 0.5546
I ×4 at 0.3857 0.2500 0.0460
I ×4 at 0.0704 0.2500 0.1307
I ×4 at 0.3264 0.7500 0.2490
N ×4 at 0.3085 0.2500 0.2793
N ×8 at 0.3279 0.0488 0.4432
N ×8 at 0.1326 0.0483 0.3491
N ×4 at 0.1498 0.2500 0.5154
N ×4 at 0.0677 0.7500 0.1209
Volume 364.9 Å³ per formula unit, formation energy -797 kJ/mol

Li6Hf2O7
Space group C2/c (No. 15), 60 atoms in the conventional cell
Cell: a = 10.351 Å, b = 5.938 Å, c = 10.108 Å, β = 100.28 °
Li ×8 at 0.2066 0.8698 0.3952
Li ×8 at 0.4387 0.6442 0.4159
Li ×8 at 0.4340 0.0987 0.3979
Hf ×8 at 0.3165 0.8780 0.1353
O ×8 at 0.2512 0.1129 0.2555
O ×8 at 0.3669 0.3674 0.4980
O ×8 at 0.3784 0.1225 0.0218
O ×4 at 0.5000 0.8486 0.2500
Volume 152.8 Å³ per formula unit, formation energy -4191 kJ/mol

ErPdSi
Space group Pmmn (No. 59), 24 atoms in the conventional cell, origin choice 2
Cell: a = 4.277 Å, b = 13.685 Å, c = 7.365 Å
Er ×2 at 0.7500 0.7500 0.7018
Er ×2 at 0.7500 0.2500 0.7100
Er ×4 at 0.7500 0.9991 0.7905
Si ×4 at 0.7500 0.3442 0.0923
Si ×4 at 0.7500 0.8950 0.4084
Pd ×4 at 0.2500 0.3583 0.9230
Pd ×4 at 0.2500 0.9058 0.5808
Volume 53.9 Å³ per formula unit, formation energy -307 kJ/mol